# Relaxed crystal structures (computed, ±1.2 kcal/mol per atom)

### GdAuPb
Space group F-43m (No. 216), 12 atoms in the conventional cell
Cell: a = 6.731 Å
Gd ×4 at 0.7500 0.2500 0.2500
Pb ×4 at 0.2500 0.2500 0.2500
Au ×4 at 0.5000 0.5000 0.5000
Volume 76.2 Å³ per formula unit, formation energy -53 kcal/mol
Same arrangement of atoms: DyNiBi, TbNiSb, LuPdBi, GdAuSn

---

### Sr2ZnMoO6
Space group Fm-3m (No. 225), 40 atoms in the conventional cell
Cell: a = 7.896 Å
Sr ×8 at 0.2500 0.7500 0.2500
Zn ×4 at 0.0000 0.5000 0.5000
Mo ×4 at 0.5000 0.0000 0.0000
O ×24 at 0.0000 0.7597 0.5000
Volume 123.1 Å³ per formula unit, formation energy -601 kcal/mol
Same arrangement of atoms: SmEu2VO6, K2NaAsCl6, Sr2SmMnO6, K2TlInI6

---

### Li3Sb3P4O16
Space group P2_1 (No. 4), 52 atoms in the conventional cell
Cell: a = 7.986 Å, b = 8.959 Å, c = 10.066 Å, β = 90.27 °
Li ×2 at 0.3516 0.3488 0.8648
Li ×2 at 0.8798 0.1100 0.5999
Li ×2 at 0.8595 0.0944 0.1023
Sb ×2 at 0.1950 0.9726 0.3735
Sb ×2 at 0.2434 0.9842 0.8939
Sb ×2 at 0.3908 0.3704 0.3503
P ×2 at 0.5089 0.2241 0.6065
P ×2 at 0.4851 0.1813 0.1036
P ×2 at 0.9725 0.3009 0.3639
P ×2 at 0.9590 0.2963 0.8658
O ×2 at 0.3809 0.1823 0.2342
O ×2 at 0.4375 0.1951 0.7404
O ×2 at 0.3636 0.2254 0.4991
O ×2 at 0.3557 0.6159 0.4384
O ×2 at 0.3553 0.1555 0.9916
O ×2 at 0.3808 0.5664 0.8929
O ×2 at 0.4232 0.8875 0.4062
O ×2 at 0.5480 0.3438 0.0839
O ×2 at 0.8531 0.4126 0.4364
O ×2 at 0.9073 0.2656 0.2269
O ×2 at 0.8200 0.3953 0.9326
O ×2 at 0.8829 0.8858 0.1428
O ×2 at 0.8862 0.2761 0.7196
O ×2 at 0.8591 0.8960 0.6499
O ×2 at 0.9998 0.6679 0.5478
O ×2 at 0.0258 0.6458 0.0681
Volume 360.1 Å³ per formula unit, formation energy -1337 kcal/mol

---

### ZnCoSi4O10
Space group P4/ncc (No. 130), 64 atoms in the conventional cell, origin choice 2
Cell: a = 7.188 Å, c = 14.695 Å
Zn ×4 at 0.7500 0.2500 0.5000
Co ×4 at 0.7500 0.7500 0.5655
Si ×16 at 0.4086 0.9873 0.6445
O ×16 at 0.4812 0.8325 0.5745
O ×16 at 0.5015 0.8117 0.3750
O ×8 at 0.9383 0.4383 0.2500
Volume 189.8 Å³ per formula unit, formation energy -1000 kcal/mol
Same arrangement of atoms: ZnWSi4O10, ZnCrSi4O10, MgWSi4O10, MgMnSi4O10

---

### Rh2P
Space group Fm-3m (No. 225), 12 atoms in the conventional cell
Cell: a = 5.483 Å
P ×4 at 0.5000 0.5000 0.0000
Rh ×8 at 0.2500 0.2500 0.7500
Volume 41.2 Å³ per formula unit, formation energy -51 kcal/mol
Same arrangement of atoms: Ca2Si, AuIn2, Rh2As, PdAl2

---

### Be3BiRh9O18
Space group R-3 (No. 148), 186 atoms in the conventional cell
Cell: a = 15.522 Å, c = 9.150 Å
Be ×18 at 0.0009 0.6677 0.4167
Bi ×6 at 0.3333 0.6667 0.4165
Rh ×18 at 0.7654 0.8686 0.7499
Rh ×18 at 0.7685 0.8697 0.0816
Rh ×18 at 0.7678 0.8689 0.4185
O ×18 at 0.9819 0.5611 0.4162
O ×18 at 0.9815 0.5592 0.0846
O ×18 at 0.9823 0.5608 0.7492
O ×18 at 0.6277 0.4509 0.4202
O ×18 at 0.6274 0.4585 0.0831
O ×18 at 0.6274 0.4512 0.7469
Volume 318.2 Å³ per formula unit, formation energy -959 kcal/mol

---

### Li2Fe2S3
Space group P2_1/c (No. 14), 14 atoms in the conventional cell
Cell: a = 6.921 Å, b = 6.456 Å, c = 6.356 Å, β = 116.43 °
Li ×4 at 0.0636 0.6614 0.8721
Fe ×4 at 0.3490 0.3870 0.5702
S ×2 at 0.0000 0.5000 0.5000
S ×4 at 0.3246 0.0469 0.6897
Volume 127.2 Å³ per formula unit, formation energy -139 kcal/mol

---

### SBr
Space group Aea2 (No. 41), 16 atoms in the conventional cell
Cell: a = 13.436 Å, b = 6.641 Å, c = 5.153 Å
S ×8 at 0.0469 0.3874 0.1974
Br ×8 at 0.1632 0.9398 0.0031
Volume 57.5 Å³ per formula unit, formation energy -2 kcal/mol

* * *

# Relaxed crystal structure (±0.7 kcal/mol per atom)

K3SbBr6
Space group Fm-3m (No. 225), 40 atoms in the conventional cell
Cell: a = 11.557 Å
K ×8 at 0.2500 0.7500 0.2500
K ×4 at 0.5000 0.0000 0.0000
Sb ×4 at 0.0000 0.5000 0.5000
Br ×24 at 0.2383 0.0000 0.0000
Volume 385.9 Å³ per formula unit, formation energy -311 kcal/mol
Same arrangement of atoms: Rb3TlF6, K3ScBr6, Cs3ErCl6, Cs3BiCl6